# Relaxed crystal structures (computed, from a machine-learned potential, ±0.05 eV/atom)

### Cs3AsBr6
Space group Fm-3m (No. 225), 40 atoms in the conventional cell
Cell: a = 11.780 Å
Cs ×8 at 0.2500 0.7500 0.7500; neighbours 12 Br at 4.18 Å
Cs ×4 at 0.5000 0.5000 0.0000; neighbours 6 Br at 3.28 Å
As ×4 at 0.5000 0.0000 0.0000; neighbours 6 Br at 2.61 Å
Br ×24 at 0.2219 0.5000 0.0000; neighbours 1 As at 2.61 Å, 5 Cs at 3.28–4.18 Å
Volume 408.7 Å³ per formula unit, formation energy -1.372 eV/atom
Same arrangement of atoms: K3IrF6, Cs3CeCl6, Rb3CoF6, Rb3TlBr6

### CsK2AsBr6
Space group Fm-3m (No. 225), 40 atoms in the conventional cell
Cell: a = 11.752 Å
Cs ×4 at 0.5000 0.0000 0.0000; neighbours 6 Br at 3.27 Å
K ×8 at 0.2500 0.7500 0.2500; neighbours 12 Br at 4.17 Å
As ×4 at 0.5000 0.0000 0.5000; neighbours 6 Br at 2.61 Å
Br ×24 at 0.2221 0.5000 0.5000; neighbours 1 As at 2.61 Å, 1 Cs at 3.27 Å, 4 K at 4.17 Å
Volume 405.8 Å³ per formula unit, formation energy -1.231 eV/atom
Same arrangement of atoms: K2AgGaF6, K2HgScBr6, Sr2TbCrO6, RbK2GaI6

### Cs2RbAsBr6
Space group Fm-3m (No. 225), 40 atoms in the conventional cell
Cell: a = 11.512 Å
Cs ×8 at 0.7500 0.2500 0.7500; neighbours 12 Br at 4.08 Å
Rb ×4 at 0.0000 0.5000 0.5000; neighbours 6 Br at 3.14 Å
As ×4 at 0.0000 0.0000 0.5000; neighbours 6 Br at 2.61 Å
Br ×24 at 0.7270 0.0000 0.0000; neighbours 1 As at 2.61 Å, 1 Rb at 3.14 Å, 4 Cs at 4.08 Å
Volume 381.4 Å³ per formula unit, formation energy -1.390 eV/atom
Same arrangement of atoms: Cs2HgSbCl6, K2TlIrF6, Na2CuScF6, K2CuNdBr6

### Cs2TlAsBr6
Space group Fm-3m (No. 225), 40 atoms in the conventional cell
Cell: a = 11.298 Å
Cs ×8 at 0.2500 0.2500 0.2500; neighbours 12 Br at 4.00 Å
Tl ×4 at 0.5000 0.5000 0.0000; neighbours 6 Br at 3.03 Å
As ×4 at 0.5000 0.0000 0.0000; neighbours 6 Br at 2.62 Å
Br ×24 at 0.2318 0.5000 0.0000; neighbours 1 As at 2.62 Å, 1 Tl at 3.03 Å, 4 Cs at 4.00 Å
Volume 360.6 Å³ per formula unit, formation energy -1.195 eV/atom
Same arrangement of atoms: Rb2LiYI6, Ba2YbRuO6, Ba2CaWO6, Sr2FeSbO6

### CuAs7PS7Br
Space group P2_1/c (No. 14), 68 atoms in the conventional cell
Cell: a = 9.626 Å, b = 13.226 Å, c = 13.699 Å, β = 96.82 °
Cu ×4 at 0.3840 0.6707 0.7855; neighbours 1 P at 2.20 Å, 2 S at 2.33–2.35 Å, 1 Br at 2.47 Å
As ×4 at 0.8397 0.5503 0.7981; neighbours 1 S at 2.25 Å, 2 As at 2.47 Å
As ×4 at 0.9747 0.3956 0.8494; neighbours 1 S at 2.26 Å, 2 As at 2.48 Å
As ×4 at 0.9273 0.4417 0.6722; neighbours 1 S at 2.25 Å, 2 As at 2.47–2.49 Å
As ×4 at 0.6446 0.7578 0.6651; neighbours 2 S at 2.24–2.26 Å, 1 As at 2.55 Å
As ×4 at 0.4708 0.8645 0.5542; neighbours 2 S at 2.24–2.28 Å, 1 As at 2.55 Å
As ×4 at 0.4132 0.6107 0.5058; neighbours 2 S at 2.23–2.27 Å, 1 As at 2.55 Å
As ×4 at 0.6248 0.6705 0.4253; neighbours 2 S at 2.24–2.27 Å, 1 As at 2.55 Å
P ×4 at 0.1853 0.5886 0.7880; neighbours 3 S at 2.08–2.10 Å, 1 Cu at 2.20 Å
S ×4 at 0.0085 0.6684 0.8184; neighbours 1 P at 2.09 Å, 1 As at 2.25 Å
S ×4 at 0.1877 0.4671 0.8864; neighbours 1 P at 2.10 Å, 1 As at 2.26 Å
S ×4 at 0.1264 0.5236 0.6510; neighbours 1 P at 2.08 Å, 1 As at 2.25 Å
S ×4 at 0.5174 0.6141 0.6633; neighbours 2 As at 2.26 Å, 1 Cu at 2.35 Å
S ×4 at 0.7817 0.6971 0.5572; neighbours 2 As at 2.24 Å
S ×4 at 0.5676 0.8367 0.4125; neighbours 2 As at 2.27 Å, 1 Cu at 2.33 Å
S ×4 at 0.2960 0.7547 0.5156; neighbours 2 As at 2.23 Å
Br ×4 at 0.3576 0.8551 0.7616; neighbours 1 Cu at 2.47 Å
Volume 432.9 Å³ per formula unit, formation energy -0.222 eV/atom

### AsBr3F6
Space group P-1 (No. 2), 20 atoms in the conventional cell
Cell: a = 5.382 Å, b = 7.554 Å, c = 9.775 Å, α = 87.69 °, β = 80.81 °, γ = 78.92 °
As ×2 at 0.4353 0.7736 0.7980; neighbours 6 F at 1.71–1.74 Å
Br ×2 at 0.0789 0.3727 0.8287; neighbours 1 Br at 2.28 Å
Br ×2 at 0.8148 0.1845 0.7877; neighbours 2 Br at 2.28 Å
Br ×2 at 0.1960 0.7687 0.4441; neighbours 1 Br at 2.29 Å
F ×2 at 0.3309 0.2127 0.1057; neighbours 1 As at 1.71 Å
F ×2 at 0.3443 0.3276 0.3352; neighbours 1 As at 1.71 Å
F ×2 at 0.5957 0.4368 0.1301; neighbours 1 As at 1.74 Å
F ×2 at 0.5440 0.0161 0.2739; neighbours 1 As at 1.73 Å
F ×2 at 0.1914 0.7611 0.7035; neighbours 1 As at 1.74 Å
F ×2 at 0.2052 0.8737 0.9301; neighbours 1 As at 1.73 Å
Volume 192.5 Å³ per formula unit, formation energy -1.513 eV/atom

### HAsPBr3OF6
Space group Pnma (No. 62), 52 atoms in the conventional cell
Cell: a = 12.965 Å, b = 8.545 Å, c = 8.425 Å
As ×4 at 0.4368 0.2500 0.6800; neighbours 6 F at 1.71–1.76 Å
P ×4 at 0.7204 0.2500 0.2700; neighbours 1 O at 1.53 Å, 3 Br at 2.12 Å
H ×4 at 0.5980 0.2500 0.4509; neighbours 1 O at 1.00 Å
Br ×4 at 0.6029 0.2500 0.0950; neighbours 1 P at 2.12 Å
Br ×8 at 0.8143 0.4509 0.2441; neighbours 1 P at 2.12 Å
O ×4 at 0.6746 0.2500 0.4375; neighbours 1 H at 1.00 Å, 1 P at 1.53 Å
F ×4 at 0.4816 0.2500 0.4824; neighbours 1 As at 1.76 Å
F ×4 at 0.3129 0.2500 0.6107; neighbours 1 As at 1.71 Å
F ×4 at 0.5648 0.2500 0.7394; neighbours 1 As at 1.73 Å
F ×4 at 0.3974 0.2500 0.8741; neighbours 1 As at 1.71 Å
F ×8 at 0.4389 0.0493 0.6764; neighbours 1 As at 1.72 Å
Volume 233.4 Å³ per formula unit, formation energy -1.676 eV/atom

### AsSeBr3F6
Space group P2_1/c (No. 14), 44 atoms in the conventional cell
Cell: a = 7.750 Å, b = 9.511 Å, c = 12.074 Å, β = 99.80 °
As ×4 at 0.6956 0.7330 0.0734; neighbours 6 F at 1.71–1.73 Å
Se ×4 at 0.6810 0.3171 0.1974; neighbours 3 Br at 2.27 Å
Br ×4 at 0.2909 0.5947 0.2331; neighbours 1 Se at 2.27 Å
Br ×4 at 0.2237 0.9485 0.1470; neighbours 1 Se at 2.27 Å
Br ×4 at 0.0810 0.8227 0.3907; neighbours 1 Se at 2.28 Å
F ×4 at 0.5075 0.2880 0.4950; neighbours 1 As at 1.73 Å
F ×4 at 0.8968 0.6775 0.1405; neighbours 1 As at 1.71 Å
F ×4 at 0.6421 0.7895 0.1993; neighbours 1 As at 1.73 Å
F ×4 at 0.6086 0.5696 0.0942; neighbours 1 As at 1.73 Å
F ×4 at 0.7823 0.8952 0.0519; neighbours 1 As at 1.72 Å
F ×4 at 0.7426 0.8252 0.4462; neighbours 1 As at 1.73 Å
Volume 219.3 Å³ per formula unit, formation energy -1.527 eV/atom